## Relaxed crystal structures (computed, ±5 kJ/mol per atom)

### TiCo2Si
Space group Cm (No. 8), 16 atoms in the conventional cell
Cell: a = 8.625 Å, b = 4.467 Å, c = 5.521 Å, β = 102.75 °
Ti ×2 at 0.1091 0.5000 0.7881; neighbours 8 Co at 2.50–3.48 Å, 5 Si at 2.58–2.85 Å, 3 Ti at 2.77–3.89 Å
Ti ×2 at 0.3391 0.0000 0.4087; neighbours 8 Co at 2.54–2.80 Å, 5 Si at 2.65–3.21 Å, 3 Ti at 2.77–3.89 Å
Co ×2 at 0.2950 0.0000 0.8913; neighbours 3 Si at 2.50 Å, 5 Ti at 2.74–2.89 Å, 6 Co at 2.75–3.00 Å
Co ×4 at 0.0683 0.2552 0.1786; neighbours 6 Co at 2.19–3.00 Å, 2 Si at 2.28–2.35 Å, 4 Ti at 2.51–3.48 Å
Co ×2 at 0.3149 0.5000 0.1857; neighbours 2 Si at 2.27–2.51 Å, 6 Co at 2.38–2.75 Å, 3 Ti at 2.50–2.54 Å
Si ×2 at 0.0591 0.0000 0.5321; neighbours 4 Co at 2.28–2.51 Å, 1 Si at 2.31 Å, 5 Ti at 2.63–2.91 Å
Si ×2 at 0.4132 0.5000 0.8369; neighbours 5 Co at 2.27–2.50 Å, 1 Si at 2.31 Å, 5 Ti at 2.58–3.21 Å
Volume 51.9 Å³ per formula unit, formation energy −92 kJ/mol

---

### UO3
Space group P-3m1 (No. 164), 4 atoms in the conventional cell
Cell: a = 3.766 Å, c = 4.101 Å
U ×1 at 0.0000 0.0000 0.0000; neighbours 8 O at 2.05–2.23 Å
O ×2 at 0.6667 0.3333 0.8844; neighbours 3 U at 2.23 Å
O ×1 at 0.0000 0.0000 0.5000; neighbours 2 U at 2.05 Å
Volume 50.4 Å³ per formula unit, formation energy −1208 kJ/mol
Same arrangement of atoms: UF3